# Mixtures of solids and their lowest-energy products at 0 K (computed, machine-learned potential)

CaSe + Mg: no products of lower energy found

HgCl2 + CCl3: no products of lower energy found

7 Ho2Te3 + 14 Lu = 14 HoTe + Lu11Te4 + 3 LuTe
Formation energies (kJ/mol): Ho2Te3 -794.7; Lu 0.0; HoTe -296.4; Lu11Te4 -1093.6; LuTe -258.7.
ΔE = 14×(-296.4) + 1×(-1093.6) + 3×(-258.7) − 7×(-794.7) − 14×(0.0) ≈ -456 ± 150 kJ/mol

Tl2O3 + 3 Co = 2 Tl + 3 CoO
Formation energies (kJ/mol): Tl2O3 -409.0; Co 0.0; Tl 0.0; CoO -232.4.
ΔE = 2×(0.0) + 3×(-232.4) − 1×(-409.0) − 3×(0.0) ≈ -288 ± 15 kJ/mol

PrI3 + 3 Cs = Pr + 3 CsI
Formation energies (kJ/mol): PrI3 -595; Cs 0; Pr 0; CsI -348.
ΔE = 1×(0) + 3×(-348) − 1×(-595) − 3×(0) = -449 ± 13 kJ/mol

FeBr3 + Tb = Fe + TbBr3
Formation energies (kJ/mol): FeBr3 -253; Tb 0; Fe 0; TbBr3 -782.
ΔE = 1×(0) + 1×(-782) − 1×(-253) − 1×(0) = -529 ± 10 kJ/mol

2 CoO + Np = 2 Co + NpO2
Formation energies (kJ/mol): CoO -232.45; Np 0.00; Co 0.00; NpO2 -1064.38.
ΔE = 2×(0.00) + 1×(-1064.38) − 2×(-232.45) − 1×(0.00) ≈ -599 ± 10 kJ/mol

CaO + Sm: no products of lower energy found

3 IrTe2 + 5 Bi = Bi2Te3 + 3 IrBiTe
Formation energies (kJ/mol): IrTe2 -94.4; Bi 0.0; Bi2Te3 -83.1; IrBiTe -79.9.
ΔE = 1×(-83.1) + 3×(-79.9) − 3×(-94.4) − 5×(0.0) ≈ -40 ± 50 kJ/mol

CeF3 + Hg: no products of lower energy found

---

9 Eu2S3 + 6 Re -> 16 EuS + Eu2Re6S11   -163 ± 30 kcal/mol
RuF3 + Rh: no products of lower energy found
HgO + Ag: no products of lower energy found
2 TmCl3 + Nd -> NdCl2 + 2 TmCl2   -37 ± 4 kcal/mol

---

6 CeO2 + 2 Pr ⟶ 3 Ce2O3 + Pr2O3   -145 ± 9 kcal/mol
Be3N2 + Zn3N2: no products of lower energy found
UF6 + Fe ⟶ FeF2 + UF4   -96 ± 4 kcal/mol

---

5 Y2Te3 + 10 Pr ⟶ 10 PrTe + Y8Te3 + 2 YTe
Formation energies (eV): Y2Te3 -8.4134; Pr 0.0000; PrTe -3.3949; Y8Te3 -9.6959; YTe -3.0716.
ΔE = 10×(-3.3949) + 1×(-9.6959) + 2×(-3.0716) − 5×(-8.4134) − 10×(0.0000) ≈ -7.72 ± 1.3 eV

3 Tl2O + 2 Ac ⟶ 6 Tl + Ac2O3
Formation energies (eV): Tl2O -1.6843; Ac 0.0000; Tl 0.0000; Ac2O3 -18.2972.
ΔE = 6×(0.0000) + 1×(-18.2972) − 3×(-1.6843) − 2×(0.0000) ≈ -13.24 ± 0.2 eV

BiI3 + HgI2: no products of lower energy found

OsCl4 + SnCl4: no products of lower energy found